# Relaxed crystal structures (calculated, machine-learned potential, ±0.04 eV per atom)

### NpMnO3F6
Space group P1 (No. 1), 22 atoms in the conventional cell
Cell: a = 7.137 Å, b = 7.559 Å, c = 8.000 Å, α = 90.93 °, β = 114.52 °, γ = 111.88 °
Np ×1 at 0.0701 0.5249 0.6601; neighbours 1 O at 1.80 Å, 5 F at 2.02–2.14 Å
Np ×1 at 0.2010 0.9596 0.1704; neighbours 1 O at 1.76 Å, 6 F at 1.95–2.49 Å
Mn ×1 at 0.7105 0.7910 0.3376; neighbours 2 O at 1.56 Å, 3 F at 1.79–2.03 Å
Mn ×1 at 0.5821 0.2820 0.9205; neighbours 2 O at 1.56 Å, 2 F at 1.72–1.77 Å
O ×1 at 0.1751 0.4022 0.8444; neighbours 1 Np at 1.80 Å
O ×1 at 0.0174 0.9545 0.9387; neighbours 1 Np at 1.76 Å
O ×1 at 0.5105 0.5835 0.2617; neighbours 1 Mn at 1.56 Å
O ×1 at 0.3907 0.1959 0.7141; neighbours 1 Mn at 1.56 Å
O ×1 at 0.7799 0.8858 0.5422; neighbours 1 Mn at 1.57 Å
O ×1 at 0.7916 0.2329 0.9732; neighbours 1 Mn at 1.56 Å
F ×1 at 0.2537 0.7964 0.8350; neighbours 1 Np at 2.07 Å
F ×1 at 0.8800 0.2724 0.4637; neighbours 1 Np at 2.04 Å
F ×1 at 0.9315 0.6670 0.4432; neighbours 1 Mn at 2.03 Å, 1 Np at 2.14 Å
F ×1 at 0.6571 0.5252 0.9885; neighbours 1 Mn at 1.72 Å
F ×1 at 0.3261 0.5738 0.5928; neighbours 1 Np at 2.02 Å
F ×1 at 0.7965 0.4817 0.7067; neighbours 1 Np at 2.05 Å
F ×1 at 0.5479 0.9193 0.2133; neighbours 1 Mn at 1.79 Å, 1 Np at 2.49 Å
F ×1 at 0.3712 0.9576 0.4334; neighbours 1 Np at 1.95 Å
F ×1 at 0.1120 0.6716 0.1139; neighbours 1 Np at 2.01 Å
F ×1 at 0.2530 0.2290 0.2646; neighbours 1 Np at 2.00 Å
F ×1 at 0.8970 0.8964 0.2281; neighbours 1 Mn at 1.84 Å, 1 Np at 2.28 Å
F ×1 at 0.4670 0.1973 0.0760; neighbours 1 Mn at 1.77 Å, 1 Np at 2.47 Å
Volume 178.4 Å³ per formula unit, formation energy -24.97 eV per formula unit

### Mn3O4F2
Space group P1 (No. 1), 18 atoms in the conventional cell
Cell: a = 4.572 Å, b = 5.432 Å, c = 7.410 Å, α = 86.02 °, β = 87.96 °, γ = 87.61 °
Mn ×1 at 0.5009 0.4929 0.9869; neighbours 5 O at 1.81–2.05 Å, 1 F at 1.98 Å
Mn ×1 at 0.4970 0.8331 0.6704; neighbours 4 O at 1.90–1.94 Å, 2 F at 2.01–2.06 Å
Mn ×1 at 0.5208 0.1689 0.3418; neighbours 4 O at 1.87–2.00 Å, 2 F at 2.06–2.12 Å
Mn ×1 at 0.0205 0.3387 0.6698; neighbours 4 O at 1.90–2.00 Å, 2 F at 2.03–2.05 Å
Mn ×1 at 0.9516 0.6613 0.3277; neighbours 3 O at 1.77–1.80 Å, 3 F at 1.94–1.99 Å
Mn ×1 at 0.0029 0.0010 0.0043; neighbours 4 O at 1.93–2.02 Å, 2 F at 2.00–2.04 Å
O ×1 at 0.8218 0.3809 0.4328; neighbours 3 Mn at 1.78–2.00 Å
O ×1 at 0.7965 0.6970 0.1064; neighbours 3 Mn at 1.80–2.05 Å
O ×1 at 0.6859 0.2029 0.1007; neighbours 3 Mn at 1.91 Å
O ×1 at 0.6904 0.5302 0.7685; neighbours 3 Mn at 1.81–1.95 Å
O ×1 at 0.6931 0.8588 0.4367; neighbours 3 Mn at 1.77–1.93 Å
O ×1 at 0.3270 0.1404 0.5686; neighbours 3 Mn at 1.87–1.93 Å
O ×1 at 0.3061 0.7907 0.9021; neighbours 3 Mn at 1.89–1.93 Å
O ×1 at 0.1996 0.2990 0.9017; neighbours 3 Mn at 1.92–1.98 Å
F ×1 at 0.8195 0.0261 0.7616; neighbours 3 Mn at 2.00–2.03 Å
F ×1 at 0.2935 0.4732 0.2270; neighbours 3 Mn at 1.98–2.06 Å
F ×1 at 0.1869 0.6512 0.5413; neighbours 3 Mn at 1.94–2.06 Å
F ×1 at 0.1858 0.9538 0.2517; neighbours 3 Mn at 1.99–2.12 Å
Volume 91.7 Å³ per formula unit, formation energy -19.11 eV per formula unit

### Mn4O7F
Space group Pc (No. 7), 24 atoms in the conventional cell
Cell: a = 6.840 Å, b = 4.843 Å, c = 6.946 Å, β = 101.85 °
Mn ×2 at 0.5785 0.5128 0.9214; neighbours 4 O at 1.90–1.94 Å, 2 F at 2.00–2.04 Å
Mn ×2 at 0.9303 0.9907 0.5734; neighbours 6 O at 1.87–1.99 Å
Mn ×2 at 0.0700 0.5076 0.9309; neighbours 6 O at 1.86–1.92 Å
Mn ×2 at 0.4217 0.9708 0.5612; neighbours 5 O at 1.80–1.92 Å, 1 F at 1.89 Å
O ×2 at 0.9389 0.1783 0.8304; neighbours 3 Mn at 1.89–1.99 Å
O ×2 at 0.8315 0.6847 0.9436; neighbours 3 Mn at 1.86–1.90 Å
O ×2 at 0.3256 0.3457 0.9418; neighbours 3 Mn at 1.80–1.94 Å
O ×2 at 0.4377 0.8395 0.8229; neighbours 3 Mn at 1.90 Å
O ×2 at 0.6737 0.8147 0.5637; neighbours 3 Mn at 1.88–1.94 Å
O ×2 at 0.0601 0.6643 0.6748; neighbours 3 Mn at 1.88–1.92 Å
O ×2 at 0.1746 0.1607 0.5600; neighbours 3 Mn at 1.88–1.92 Å
F ×2 at 0.5575 0.2902 0.6760; neighbours 3 Mn at 1.89–2.04 Å
Volume 112.6 Å³ per formula unit, formation energy -23.07 eV per formula unit

### Mn6O5F7
Space group Pm (No. 6), 18 atoms in the conventional cell
Cell: a = 4.657 Å, b = 9.254 Å, c = 4.676 Å, β = 95.43 °
Mn ×1 at 0.9775 0.0000 0.0001; neighbours 2 O at 1.89 Å, 4 F at 1.99–2.05 Å
Mn ×2 at 0.0188 0.6623 0.0203; neighbours 2 O at 1.82–1.87 Å, 4 F at 1.97–2.14 Å
Mn ×2 at 0.4814 0.1569 0.4932; neighbours 3 O at 1.86–1.92 Å, 3 F at 2.03–2.19 Å
Mn ×1 at 0.5168 0.5000 0.4547; neighbours 3 O at 2.05–2.13 Å, 3 F at 2.17–2.20 Å
O ×1 at 0.8522 0.5000 0.1738; neighbours 3 Mn at 1.87–2.13 Å
O ×1 at 0.2764 0.0000 0.3028; neighbours 3 Mn at 1.89–1.91 Å
O ×2 at 0.3078 0.6838 0.3075; neighbours 3 Mn at 1.82–2.05 Å
O ×1 at 0.6780 0.0000 0.6969; neighbours 3 Mn at 1.89–1.92 Å
F ×2 at 0.7925 0.8380 0.1932; neighbours 3 Mn at 1.99–2.14 Å
F ×2 at 0.7098 0.6824 0.7047; neighbours 3 Mn at 1.97–2.20 Å
F ×2 at 0.1766 0.8296 0.8219; neighbours 3 Mn at 1.98–2.19 Å
F ×1 at 0.2252 0.5000 0.7901; neighbours 3 Mn at 2.13–2.17 Å
Volume 200.6 Å³ per formula unit, formation energy -43.64 eV per formula unit

### Mn12O7F17
Space group P1 (No. 1), 36 atoms in the conventional cell
Cell: a = 4.728 Å, b = 5.441 Å, c = 15.968 Å, α = 95.43 °, β = 90.88 °, γ = 92.67 °
Mn ×1 at 0.9724 0.9226 0.0017; neighbours 1 O at 1.80 Å, 5 F at 1.94–2.11 Å
Mn ×1 at 0.5196 0.2037 0.1660; neighbours 2 O at 1.85–1.86 Å, 4 F at 1.93–2.28 Å
Mn ×1 at 0.0150 0.0183 0.3339; neighbours 1 O at 1.82 Å, 5 F at 1.90–2.22 Å
Mn ×1 at 0.5306 0.8835 0.5199; neighbours 5 F at 2.01–2.41 Å, 2 O at 2.12–2.39 Å
Mn ×1 at 0.9671 0.8733 0.6635; neighbours 3 O at 1.88–1.95 Å, 3 F at 2.09–2.16 Å
Mn ×1 at 0.4672 0.0585 0.8204; neighbours 5 F at 2.01–2.31 Å, 1 O at 2.07 Å
Mn ×1 at 0.0106 0.6440 0.1736; neighbours 3 O at 2.06–2.08 Å, 3 F at 2.17–2.32 Å
Mn ×1 at 0.5210 0.4413 0.0035; neighbours 2 O at 1.84 Å, 4 F at 1.96–2.19 Å
Mn ×1 at 0.4827 0.3487 0.6618; neighbours 3 O at 1.90–1.97 Å, 3 F at 2.05–2.11 Å
Mn ×1 at 0.9176 0.3855 0.5290; neighbours 4 F at 2.05–2.17 Å, 2 O at 2.13–2.20 Å
Mn ×1 at 0.5218 0.5433 0.3271; neighbours 2 O at 1.87–1.89 Å, 4 F at 1.93–2.21 Å
Mn ×1 at 0.9969 0.5667 0.8391; neighbours 5 F at 1.97–2.24 Å, 1 O at 2.17 Å
O ×1 at 0.7594 0.1172 0.6142; neighbours 4 Mn at 1.91–2.20 Å
O ×1 at 0.2607 0.0953 0.7075; neighbours 3 Mn at 1.88–2.07 Å
O ×1 at 0.7229 0.4164 0.1017; neighbours 3 Mn at 1.84–2.06 Å
O ×1 at 0.3458 0.4667 0.2219; neighbours 3 Mn at 1.85–2.07 Å
O ×1 at 0.7676 0.6564 0.9539; neighbours 3 Mn at 1.80–2.17 Å
O ×1 at 0.6928 0.6150 0.6182; neighbours 4 Mn at 1.91–2.39 Å
O ×1 at 0.8136 0.7453 0.2863; neighbours 3 Mn at 1.82–2.08 Å
F ×1 at 0.7726 0.2300 0.2779; neighbours 3 Mn at 1.93–2.21 Å
F ×1 at 0.2466 0.1895 0.0467; neighbours 3 Mn at 1.98–2.28 Å
F ×1 at 0.2457 0.3114 0.3706; neighbours 2 Mn at 1.93–1.95 Å
F ×1 at 0.7442 0.1387 0.9416; neighbours 3 Mn at 1.94–2.31 Å
F ×1 at 0.3061 0.2406 0.5415; neighbours 3 Mn at 2.05–2.26 Å
F ×1 at 0.2973 0.3723 0.8986; neighbours 3 Mn at 1.96–2.21 Å
F ×1 at 0.6972 0.3519 0.7786; neighbours 3 Mn at 1.97–2.11 Å
F ×1 at 0.7968 0.0853 0.4415; neighbours 3 Mn at 2.03–2.13 Å
F ×1 at 0.2208 0.7037 0.0571; neighbours 3 Mn at 1.97–2.19 Å
F ×1 at 0.2897 0.8320 0.3850; neighbours 3 Mn at 1.90–2.41 Å
F ×1 at 0.2077 0.5935 0.7157; neighbours 3 Mn at 2.05–2.24 Å
F ×1 at 0.6916 0.5793 0.4383; neighbours 3 Mn at 1.93–2.18 Å
F ×1 at 0.7523 0.9416 0.1158; neighbours 3 Mn at 1.96–2.32 Å
F ×1 at 0.7986 0.8506 0.7833; neighbours 3 Mn at 2.04–2.10 Å
F ×1 at 0.1528 0.7332 0.5498; neighbours 3 Mn at 2.01–2.14 Å
F ×1 at 0.2349 0.8659 0.8987; neighbours 3 Mn at 2.01–2.08 Å
F ×1 at 0.2597 0.9787 0.2163; neighbours 3 Mn at 1.93–2.22 Å
Volume 408.4 Å³ per formula unit, formation energy -92.12 eV per formula unit

### Mn2O3F
Space group C2/m (No. 12), 48 atoms in the conventional cell
Cell: a = 8.981 Å, b = 5.874 Å, c = 9.858 Å, β = 114.85 °
Mn ×8 at 0.1251 0.7559 0.2492; neighbours 4 O at 1.90–1.93 Å, 2 F at 2.05 Å
Mn ×2 at 0.0000 0.5000 0.5000; neighbours 6 O at 1.90–1.98 Å
Mn ×4 at 0.7281 0.0000 0.9858; neighbours 5 O at 1.84–1.91 Å, 1 F at 1.95 Å
Mn ×2 at 0.5000 0.5000 0.5000; neighbours 2 F at 1.83 Å, 4 O at 1.88 Å
O ×4 at 0.2304 0.5000 0.6526; neighbours 3 Mn at 1.90–1.98 Å
O ×8 at 0.0463 0.7521 0.4030; neighbours 3 Mn at 1.88–1.92 Å
O ×8 at 0.2033 0.2485 0.0967; neighbours 3 Mn at 1.90 Å
O ×4 at 0.5140 0.0000 0.8451; neighbours 3 Mn at 1.84–1.93 Å
F ×4 at 0.2868 0.5000 0.3601; neighbours 3 Mn at 1.83–2.06 Å
F ×4 at 0.4539 0.5000 0.1366; neighbours 3 Mn at 1.95–2.05 Å
Volume 59.0 Å³ per formula unit, formation energy -12.28 eV per formula unit

* * *

# Relaxed crystal structure (±0.7 kcal/mol per atom)

### Mn6O5F7
Space group P1 (No. 1), 36 atoms in the conventional cell
Cell: a = 4.591 Å, b = 5.636 Å, c = 15.270 Å, α = 89.18 °, β = 89.45 °, γ = 88.74 °
Mn ×1 at 0.9700 0.8232 0.4167
Mn ×1 at 0.0268 0.1690 0.2369
Mn ×1 at 0.0347 0.8507 0.0778
Mn ×1 at 0.9529 0.8425 0.7576
Mn ×1 at 0.9174 0.1567 0.5776
Mn ×1 at 0.0085 0.1351 0.9160
Mn ×1 at 0.4711 0.6325 0.5821
Mn ×1 at 0.5399 0.6673 0.9226
Mn ×1 at 0.5011 0.6382 0.2537
Mn ×1 at 0.5253 0.3576 0.0878
Mn ×1 at 0.4952 0.3585 0.4182
Mn ×1 at 0.5183 0.3340 0.7542
O ×1 at 0.8232 0.8869 0.9759
O ×1 at 0.8237 0.1295 0.1332
O ×1 at 0.7295 0.1218 0.4737
O ×1 at 0.7846 0.0935 0.8184
O ×1 at 0.6716 0.6063 0.4778
O ×1 at 0.6781 0.3826 0.6317
O ×1 at 0.7383 0.6167 0.8173
O ×1 at 0.3180 0.6262 0.0303
O ×1 at 0.3091 0.3766 0.1915
O ×1 at 0.2904 0.6099 0.3525
F ×1 at 0.7799 0.9063 0.2932
F ×1 at 0.6996 0.8845 0.6464
F ×1 at 0.7649 0.6283 0.1531
F ×1 at 0.7763 0.3944 0.3085
F ×1 at 0.7617 0.3912 0.9822
F ×1 at 0.1992 0.3870 0.5225
F ×1 at 0.2623 0.3762 0.8675
F ×1 at 0.2207 0.6216 0.6934
F ×1 at 0.2643 0.8789 0.1840
F ×1 at 0.1899 0.8832 0.5371
F ×1 at 0.2471 0.1271 0.3499
F ×1 at 0.2789 0.1264 0.0134
F ×1 at 0.2727 0.8734 0.8562
F ×1 at 0.1547 0.1061 0.6888
Volume 197.5 Å³ per formula unit, formation energy -994 kcal/mol